Crystal structure (computed, from a machine-learned potential, ±0.03 eV per atom)

### WOF4
Space group P-1 (No. 2), 24 atoms in the conventional cell
Cell: a = 5.008 Å, b = 8.294 Å, c = 8.387 Å, α = 112.00 °, β = 93.56 °, γ = 93.42 °
W ×2 at 0.7574 0.2590 0.2353; neighbours 2 O at 1.78–2.05 Å, 4 F at 1.81–1.86 Å
W ×2 at 0.0160 0.1833 0.7965; neighbours 2 O at 1.77–2.04 Å, 4 F at 1.82–1.87 Å
O ×2 at 0.1166 0.9794 0.7896; neighbours 2 W at 1.77–2.05 Å
O ×2 at 0.8735 0.2269 0.0308; neighbours 2 W at 1.78–2.04 Å
F ×2 at 0.3457 0.7463 0.5571; neighbours 1 W at 1.86 Å
F ×2 at 0.0863 0.3525 0.3533; neighbours 1 W at 1.83 Å
F ×2 at 0.3277 0.9073 0.2951; neighbours 1 W at 1.83 Å
F ×2 at 0.1077 0.6002 0.1736; neighbours 1 W at 1.87 Å
F ×2 at 0.1359 0.1673 0.5915; neighbours 1 W at 1.82 Å
F ×2 at 0.5705 0.8639 0.8614; neighbours 1 W at 1.85 Å
F ×2 at 0.6274 0.4688 0.2780; neighbours 1 W at 1.81 Å
F ×2 at 0.6758 0.6922 0.0758; neighbours 1 W at 1.84 Å
Volume 80.3 Å³ per formula unit, formation energy -15.28 eV per formula unit